# Relaxed crystal structure (computed, ±0.05 eV/atom)

### Er10Mn13C18
Space group I-43m (No. 217), 82 atoms in the conventional cell
Cell: a = 9.992 Å
Er ×12; neighbours 8 C at 2.42–2.59 Å, 8 Mn at 3.07–4.15 Å, 8 Er at 3.53–3.61 Å
Er ×8; neighbours 6 C at 2.56–2.60 Å, 10 Mn at 3.07–3.57 Å, 6 Er at 3.61 Å
Mn ×2; neighbours 12 Mn at 2.79 Å, 4 Er at 3.57 Å
Mn ×24; neighbours 3 C at 1.87–2.06 Å, 4 Mn at 2.20–2.79 Å, 7 Er at 3.07–4.15 Å
C ×24; neighbours 2 Mn at 1.87 Å, 4 Er at 2.42–2.60 Å
C ×12; neighbours 1 C at 1.37 Å, 2 Mn at 2.06 Å, 4 Er at 2.59 Å
Volume 498.8 Å³ per formula unit, formation energy -0.374 eV/atom